QCdIn in P-3m1 (No. 164): Q = Ce, Pr, Nd, Sm, Dy and Ho (computed, ±0.05 eV/atom)

- CeCdIn: a 4.897 Å, c 7.663 Å, volume per formula unit 79.6 Å³, Q–In distance 3.26 Å, formation energy -0.531 eV/atom
- PrCdIn: a 4.866 Å, c 7.619 Å, volume per formula unit 78.1 Å³, Q–In distance 3.24 Å, formation energy -0.548 eV/atom
- NdCdIn: a 4.850 Å, c 7.569 Å, volume per formula unit 77.1 Å³, Q–In distance 3.23 Å, formation energy -0.542 eV/atom
- SmCdIn: a 4.826 Å, c 7.506 Å, volume per formula unit 75.7 Å³, Q–In distance 3.21 Å, formation energy -0.525 eV/atom
- DyCdIn: a 4.787 Å, c 7.330 Å, volume per formula unit 72.7 Å³, Q–In distance 3.17 Å, formation energy -0.493 eV/atom
- HoCdIn: a 4.775 Å, c 7.307 Å, volume per formula unit 72.1 Å³, Q–In distance 3.16 Å, formation energy -0.487 eV/atom

ZCl3O12 in R3c (No. 161): Z = La, Ce, Sm, Dy, Ho, Tm and Lu (±0.7 kcal/mol per atom)

{"compound": "LaCl3O12", "a (Å)": "8.336", "c (Å)": "25.678", "volume per formula unit (Å³)": "257.6", "Z–O distance (Å)": "2.47", "formation energy (kcal/mol)": "-223"}
{"compound": "CeCl3O12", "a (Å)": "8.296", "c (Å)": "25.412", "volume per formula unit (Å³)": "252.4", "Z–O distance (Å)": "2.45", "formation energy (kcal/mol)": "-220"}
{"compound": "SmCl3O12", "a (Å)": "8.201", "c (Å)": "24.833", "volume per formula unit (Å³)": "241.1", "Z–O distance (Å)": "2.39", "formation energy (kcal/mol)": "-217"}
{"compound": "DyCl3O12", "a (Å)": "8.118", "c (Å)": "24.380", "volume per formula unit (Å³)": "231.9", "Z–O distance (Å)": "2.34", "formation energy (kcal/mol)": "-219"}
{"compound": "HoCl3O12", "a (Å)": "8.096", "c (Å)": "24.276", "volume per formula unit (Å³)": "229.7", "Z–O distance (Å)": "2.33", "formation energy (kcal/mol)": "-219"}
{"compound": "TmCl3O12", "a (Å)": "8.068", "c (Å)": "24.111", "volume per formula unit (Å³)": "226.5", "Z–O distance (Å)": "2.31", "formation energy (kcal/mol)": "-217"}
{"compound": "LuCl3O12", "a (Å)": "8.037", "c (Å)": "23.958", "volume per formula unit (Å³)": "223.4", "Z–O distance (Å)": "2.29", "formation energy (kcal/mol)": "-213"}

GCo4B in P6/mmm (No. 191): G = Pr, Nd, Sm, Gd, Tb, Dy, Er and Tm (±1.2 kcal/mol per atom)

compound: PrCo4B, NdCo4B, SmCo4B, GdCo4B, TbCo4B, DyCo4B, ErCo4B, TmCo4B
a (Å): 5.104, 5.090, 5.062, 5.040, 5.019, 5.007, 4.986, 4.979
c (Å): 6.806, 6.809, 6.803, 6.820, 6.816, 6.812, 6.811, 6.806
volume per formula unit (Å³): 76.8, 76.4, 75.5, 75.0, 74.3, 73.9, 73.3, 73.1
shortest distance from G (Å): 2.93, 2.92, 2.91, 2.90, 2.90, 2.89, 2.88, 2.87
formation energy from the elements (kcal/mol): -30, -31, -34, -35, -37, -38, -39, -39

QCoGe2 in Cmcm (No. 63): Q = La, Ce, Pr, Nd, Sm, Tb, Ho and Yb (±0.05 eV per atom)

| compound | a (Å) | b (Å) | c (Å) | volume per formula unit (Å³) | energy of formation (eV per formula unit) |
| --- | --- | --- | --- | --- | --- |
| LaCoGe2 | 4.296 | 16.787 | 4.228 | 76.2 | -2.98 |
| CeCoGe2 | 4.221 | 16.684 | 4.183 | 73.7 | -3.11 |
| PrCoGe2 | 4.222 | 16.667 | 4.172 | 73.4 | -3.02 |
| NdCoGe2 | 4.200 | 16.654 | 4.155 | 72.7 | -2.99 |
| SmCoGe2 | 4.165 | 16.596 | 4.135 | 71.5 | -2.93 |
| TbCoGe2 | 4.108 | 16.562 | 4.105 | 69.8 | -2.84 |
| HoCoGe2 | 4.075 | 16.590 | 4.087 | 69.1 | -2.77 |
| YbCoGe2 | 4.133 | 16.753 | 4.047 | 70.1 | -2.13 |

ZCoGe3 in I4mm (No. 107): Z = La, Ce, Pr, Nd, Sm and Eu (±0.05 eV/atom)

compound	a (Å)	c (Å)	volume per formula unit (Å³)	formation energy (eV/atom)
LaCoGe3	4.321	9.849	91.9	-0.653
CeCoGe3	4.286	9.781	89.9	-0.664
PrCoGe3	4.272	9.801	89.4	-0.651
NdCoGe3	4.259	9.797	88.9	-0.640
SmCoGe3	4.241	9.775	87.9	-0.616
EuCoGe3	4.283	9.873	90.6	-0.492

CeQGe3 in I4mm (No. 107): Q = Co, Rh and Ir

CeCoGe3: a 4.286 Å; c 9.781 Å; volume per formula unit 89.9 Å³; Q–Ge distance 2.28 Å; formation energy from the elements -0.664 eV/atom. CeRhGe3: a 4.367 Å; c 9.944 Å; volume per formula unit 94.8 Å³; Q–Ge distance 2.37 Å; formation energy from the elements -0.801 eV/atom. CeIrGe3: a 4.381 Å; c 9.984 Å; volume per formula unit 95.8 Å³; Q–Ge distance 2.38 Å; formation energy from the elements -0.754 eV/atom.